Mixtures of solids and their lowest-energy products at 0 K (computed, machine-learned potential)

In2S3 + 3 Zn = 2 In + 3 ZnS   -2.57 ± 0.3 eV
Tl2Te + PuTe2: no products of lower energy found
UTe3 + 2 La = U + La2Te3   -5.76 ± 0.2 eV
2 Tl2O + Ti = 4 Tl + TiO2   -6.46 ± 0.14 eV
B2O3 + Pd: no products of lower energy found
3 Ag2O + 2 In = 6 Ag + In2O3   -8.54 ± 0.2 eV

---

Numbers of S neighbours of In, 549 sites with S alone

- 6: share 68%
- 4: share 26%
- 5: share 3%
- other: share 2%